Relaxed crystal structures (computed, machine-learned potential, ±5 kJ/mol per atom)

AgCu2Se2O10
Space group C2/m (No. 12), 30 atoms in the conventional cell
Cell: a = 9.119 Å, b = 6.031 Å, c = 7.894 Å, β = 120.18 °
Cu ×4 at 0.2500 0.7500 0.0000; neighbours 6 O at 1.81–2.34 Å
Ag ×2 at 0.5000 0.0000 0.5000; neighbours 6 O at 2.52–2.76 Å
Se ×4 at 0.0787 0.0000 0.2972; neighbours 4 O at 1.60–1.68 Å
O ×4 at 0.6785 0.5000 0.1745; neighbours 1 Se at 1.63 Å, 2 Cu at 2.34 Å, 1 Ag at 2.76 Å
O ×4 at 0.2049 0.0000 0.5295; neighbours 1 Se at 1.60 Å
O ×8 at 0.4552 0.2735 0.2368; neighbours 1 Se at 1.68 Å, 1 Cu at 1.87 Å, 1 Ag at 2.52 Å
O ×4 at 0.1709 0.5000 0.0521; neighbours 2 Cu at 1.81 Å
Volume 187.7 Å³ per formula unit, formation energy −701 kJ/mol

Y3Os4Al12
Space group P6_3/mmc (No. 194), 38 atoms in the conventional cell
Cell: a = 8.769 Å, c = 9.509 Å
Y ×6 at 0.3854 0.1927 0.7500; neighbours 11 Al at 2.93–3.20 Å, 6 Os at 3.35–3.77 Å, 2 Y at 3.70 Å
Al ×4 at 0.6667 0.3333 0.5167; neighbours 3 Os at 2.54 Å, 6 Al at 2.72–3.00 Å, 3 Y at 3.08 Å
Al ×12 at 0.3268 0.1634 0.0749; neighbours 3 Os at 2.58–2.65 Å, 6 Al at 2.72–2.99 Å, 3 Y at 3.12–3.20 Å
Al ×6 at 0.1224 0.5612 0.7500; neighbours 2 Os at 2.55 Å, 8 Al at 2.77–3.00 Å, 2 Y at 3.02 Å
Al ×2 at 0.0000 0.0000 0.7500; neighbours 2 Os at 2.38 Å, 3 Y at 2.93 Å, 6 Al at 2.99 Å
Os ×6 at 0.0000 0.5000 0.5000; neighbours 8 Al at 2.54–2.65 Å, 4 Y at 3.35 Å
Os ×2 at 0.0000 0.0000 0.5000; neighbours 8 Al at 2.38–2.58 Å, 6 Y at 3.77 Å
Volume 316.6 Å³ per formula unit, formation energy −1110 kJ/mol

CuCe2Te2O
Space group P-4m2 (No. 115), 6 atoms in the conventional cell
Cell: a = 4.223 Å, c = 7.906 Å
Ce ×2 at 0.0000 0.5000 0.1453; neighbours 2 O at 2.40 Å, 5 Te at 3.27–3.63 Å, 2 Cu at 3.51 Å
Cu ×1 at 0.5000 0.5000 0.5000; neighbours 4 Te at 2.58 Å, 4 Ce at 3.51 Å
Te ×2 at 0.0000 0.5000 0.6865; neighbours 2 Cu at 2.58 Å, 5 Ce at 3.27–3.63 Å
O ×1 at 0.5000 0.5000 0.0000; neighbours 4 Ce at 2.40 Å
Volume 141.0 Å³ per formula unit, formation energy −1078 kJ/mol

* * *

Relaxed crystal structure (±0.03 eV/atom)

### MgZnFe4O8
Space group Cm (No. 8), 28 atoms in the conventional cell
Cell: a = 15.713 Å, b = 2.907 Å, c = 8.796 Å, β = 121.64 °
Mg ×2 at 0.0181 0.0000 0.6194; neighbours 4 O at 1.88–2.01 Å
Zn ×2 at 0.2686 0.0000 0.7169; neighbours 5 O at 2.02–2.15 Å
Fe ×2 at 0.1060 0.5000 0.3779; neighbours 6 O at 1.93–2.42 Å
Fe ×2 at 0.1847 0.0000 0.9167; neighbours 5 O at 1.81–2.10 Å
Fe ×2 at 0.8733 0.0000 0.1851; neighbours 6 O at 1.91–2.12 Å
Fe ×2 at 0.7896 0.5000 0.4064; neighbours 6 O at 1.90–2.11 Å
O ×2 at 0.8846 0.0000 0.4267; neighbours 1 Mg at 1.88 Å, 3 Fe at 2.02 Å
O ×2 at 0.9620 0.5000 0.2289; neighbours 3 Fe at 1.91–1.93 Å
O ×2 at 0.0832 0.5000 0.8026; neighbours 2 Fe at 2.00 Å, 2 Mg at 2.01 Å
O ×2 at 0.1166 0.0000 0.5498; neighbours 1 Mg at 1.94 Å, 2 Fe at 2.04 Å, 1 Zn at 2.04 Å
O ×2 at 0.6478 0.5000 0.2854; neighbours 3 Fe at 1.90–1.94 Å
O ×2 at 0.2774 0.5000 0.9041; neighbours 3 Fe at 2.10 Å, 2 Zn at 2.15 Å
O ×2 at 0.2857 0.5000 0.5760; neighbours 2 Zn at 2.02 Å, 3 Fe at 2.11–2.42 Å
O ×2 at 0.7704 0.5000 0.1568; neighbours 4 Fe at 1.81–2.09 Å
Volume 171.1 Å³ per formula unit, formation energy −1.685 eV/atom